Relaxed crystal structures (computed, ±0.03 eV per atom)

### Ag3TeIO4
Space group P2_1/c (No. 14), 108 atoms in the conventional cell
Cell: a = 19.633 Å, b = 7.052 Å, c = 13.312 Å, β = 97.67 °
Ag ×4 at 0.8722 0.5138 0.1038; neighbours 2 O at 2.35 Å, 2 I at 2.83–2.85 Å
Ag ×4 at 0.9152 0.8699 0.2581; neighbours 1 O at 2.27 Å, 3 I at 2.80–2.98 Å
Ag ×4 at 0.6416 0.6628 0.3516; neighbours 3 O at 2.33–2.47 Å, 1 I at 3.04 Å
Ag ×4 at 0.1980 0.1693 0.6036; neighbours 4 O at 2.34–2.68 Å, 1 I at 2.85 Å
Ag ×4 at 0.8052 0.3354 0.2756; neighbours 3 O at 2.28–2.72 Å, 1 I at 2.79 Å
Ag ×4 at 0.5095 0.4762 0.8896; neighbours 2 O at 2.27–2.33 Å, 2 I at 2.79–3.01 Å
Ag ×4 at 0.6456 0.2057 0.2584; neighbours 3 O at 2.31–2.47 Å, 1 I at 3.11 Å
Ag ×4 at 0.0863 0.8684 0.0445; neighbours 1 O at 2.27 Å, 3 I at 2.79–3.00 Å
Ag ×4 at 0.5655 0.4452 0.5397; neighbours 2 O at 2.26–2.42 Å, 2 I at 2.77–2.86 Å
Te ×4 at 0.7471 0.3245 0.5021; neighbours 6 O at 1.86–1.99 Å
Te ×4 at 0.3415 0.4880 0.9440; neighbours 6 O at 1.86–1.99 Å
Te ×4 at 0.2557 0.3465 0.3488; neighbours 6 O at 1.85–1.99 Å
I ×4 at 0.5177 0.4007 0.3286; neighbours 6 Ag at 2.77–3.11 Å
I ×4 at 0.9415 0.7444 0.9755; neighbours 5 Ag at 2.79–3.00 Å
I ×4 at 0.9415 0.2595 0.2499; neighbours 5 Ag at 2.79–2.96 Å
O ×4 at 0.2614 0.5311 0.6155; neighbours 1 Te at 1.86 Å, 2 Ag at 2.28–2.34 Å
O ×4 at 0.8215 0.3184 0.9716; neighbours 1 Te at 1.86 Å, 3 Ag at 2.27–2.68 Å
O ×4 at 0.7342 0.9891 0.2650; neighbours 1 Te at 1.85 Å, 2 Ag at 2.31–2.34 Å
O ×4 at 0.4056 0.8642 0.3881; neighbours 1 Te at 1.87 Å, 3 Ag at 2.33–2.42 Å
O ×4 at 0.7343 0.3443 0.1179; neighbours 2 Te at 1.99 Å, 1 Ag at 2.36 Å
O ×4 at 0.1918 0.5099 0.4092; neighbours 2 Te at 1.95 Å
O ×4 at 0.4048 0.3441 0.0281; neighbours 1 Te at 1.86 Å, 2 Ag at 2.27–2.33 Å
O ×4 at 0.3192 0.5113 0.4383; neighbours 2 Te at 1.98 Å, 1 Ag at 2.26 Å
O ×4 at 0.8171 0.7007 0.2147; neighbours 1 Te at 1.87 Å, 4 Ag at 2.27–2.72 Å
O ×4 at 0.6727 0.1570 0.4434; neighbours 2 Te at 1.96 Å, 1 Ag at 2.47 Å
O ×4 at 0.2650 0.1791 0.4702; neighbours 2 Te at 1.98 Å, 1 Ag at 2.35 Å
O ×4 at 0.6687 0.6779 0.1759; neighbours 2 Te at 1.96 Å, 1 Ag at 2.47 Å
Volume 152.2 Å³ per formula unit, formation energy −5.84 eV per formula unit

### Ag2TiI6O18
Space group R-3 (No. 148), 81 atoms in the conventional cell
Cell: a = 10.818 Å, c = 11.212 Å
Ti ×3 at 0.6667 0.3333 0.3333; neighbours 6 O at 1.95 Å
Ag ×6 at 0.0000 0.0000 0.6812; neighbours 3 O at 2.52 Å
I ×18 at 0.0627 0.3392 0.5592; neighbours 4 O at 1.81–2.35 Å
O ×18 at 0.2472 0.4992 0.5640; neighbours 1 I at 1.88 Å, 1 Ti at 1.95 Å
O ×18 at 0.0903 0.2642 0.6937; neighbours 1 I at 1.81 Å, 1 Ag at 2.52 Å
O ×18 at 0.1127 0.2558 0.4437; neighbours 2 I at 1.81–2.35 Å
Volume 378.8 Å³ per formula unit, formation energy −17.39 eV per formula unit

### AgVI2O8
Space group Pccn (No. 56), 192 atoms in the conventional cell
Cell: a = 10.669 Å, b = 17.392 Å, c = 14.231 Å
V ×8 at 0.7361 0.8961 0.7345; neighbours 6 O at 1.60–2.18 Å
V ×8 at 0.7380 0.8886 0.4904; neighbours 6 O at 1.62–2.21 Å
Ag ×8 at 0.2526 0.8695 0.9859; neighbours 6 O at 2.46–2.58 Å
Ag ×8 at 0.2597 0.8647 0.7584; neighbours 6 O at 2.48–2.69 Å
I ×8 at 0.0134 0.7818 0.8758; neighbours 3 O at 1.81 Å
I ×8 at 0.5036 0.9880 0.8762; neighbours 3 O at 1.79–1.85 Å
I ×8 at 0.9836 0.7932 0.6233; neighbours 3 O at 1.80–1.85 Å
I ×8 at 0.5403 0.0187 0.3758; neighbours 3 O at 1.79–1.85 Å
O ×8 at 0.0656 0.8813 0.8773; neighbours 1 I at 1.82 Å, 2 Ag at 2.53–2.69 Å
O ×8 at 0.1078 0.7540 0.7746; neighbours 1 I at 1.82 Å, 2 Ag at 2.51–2.53 Å
O ×8 at 0.1103 0.7502 0.9730; neighbours 1 I at 1.81 Å, 2 Ag at 2.55–2.58 Å
O ×8 at 0.4303 0.8953 0.8768; neighbours 1 I at 1.79 Å, 2 Ag at 2.49–2.54 Å
O ×8 at 0.6174 0.9781 0.9714; neighbours 1 I at 1.83 Å, 1 V at 2.21 Å
O ×8 at 0.6128 0.9748 0.7762; neighbours 1 I at 1.85 Å, 1 V at 1.99 Å
O ×8 at 0.8925 0.8342 0.7215; neighbours 1 I at 1.85 Å, 1 V at 2.00 Å
O ×8 at 0.8836 0.8276 0.5279; neighbours 1 I at 1.83 Å, 1 V at 1.96 Å
O ×8 at 0.1022 0.8664 0.6204; neighbours 1 I at 1.80 Å, 2 Ag at 2.46–2.58 Å
O ×8 at 0.6344 0.9869 0.2771; neighbours 1 I at 1.81 Å, 1 V at 2.18 Å
O ×8 at 0.6031 0.1142 0.3802; neighbours 1 I at 1.79 Å, 2 Ag at 2.48–2.50 Å
O ×8 at 0.6303 0.9814 0.4771; neighbours 1 I at 1.85 Å, 1 V at 1.99 Å
O ×8 at 0.6272 0.8314 0.5244; neighbours 1 V at 1.62 Å
O ×8 at 0.7416 0.8708 0.3747; neighbours 2 V at 1.68–2.06 Å
O ×8 at 0.7507 0.9344 0.6258; neighbours 2 V at 1.69–2.09 Å
O ×8 at 0.6388 0.8267 0.7207; neighbours 1 V at 1.60 Å
Volume 165.0 Å³ per formula unit, formation energy −10.98 eV per formula unit